Relaxed crystal structures (calculated, from a machine-learned potential, ±0.05 eV per atom)

### Fe2CoSi
Space group Fm-3m (No. 225), 16 atoms in the conventional cell
Cell: a = 5.608 Å
Fe ×8 at 0.2500 0.7500 0.7500; neighbours 4 Si at 2.43 Å, 4 Co at 2.43 Å, 6 Fe at 2.80 Å
Co ×4 at 0.0000 0.0000 0.0000; neighbours 8 Fe at 2.43 Å, 6 Si at 2.80 Å
Si ×4 at 0.0000 0.5000 0.0000; neighbours 8 Fe at 2.43 Å, 6 Co at 2.80 Å
Volume 44.1 Å³ per formula unit, formation energy -0.61 eV per formula unit

### Na5Ni6O12
Space group P1 (No. 1), 23 atoms in the conventional cell
Cell: a = 5.903 Å, b = 6.782 Å, c = 6.831 Å, α = 66.53 °, β = 76.72 °, γ = 67.16 °
Na ×1 at 0.3223 0.1744 0.8296; neighbours 6 O at 2.30–2.35 Å
Na ×1 at 0.4955 0.5033 0.4991; neighbours 6 O at 2.30–2.49 Å
Na ×1 at 0.8381 0.1886 0.8146; neighbours 6 O at 2.25–2.41 Å
Na ×1 at 0.1609 0.8165 0.1797; neighbours 6 O at 2.25–2.41 Å
Na ×1 at 0.6810 0.8213 0.1747; neighbours 6 O at 2.30–2.38 Å
Ni ×1 at 0.5826 0.6676 0.8329; neighbours 6 O at 1.87–2.14 Å
Ni ×1 at 0.0793 0.6685 0.8342; neighbours 6 O at 1.87–2.13 Å
Ni ×1 at 0.2489 0.0023 0.5015; neighbours 6 O at 1.88–2.11 Å
Ni ×1 at 0.4199 0.3308 0.1655; neighbours 6 O at 1.89–2.13 Å
Ni ×1 at 0.7516 0.9976 0.4990; neighbours 6 O at 1.87–1.92 Å
Ni ×1 at 0.9183 0.3324 0.1676; neighbours 6 O at 1.87–2.14 Å
O ×1 at 0.2101 0.8957 0.8034; neighbours 3 Ni at 1.88–2.14 Å, 3 Na at 2.31–2.38 Å
O ×1 at 0.4218 0.2037 0.4715; neighbours 3 Ni at 1.90–1.93 Å, 2 Na at 2.32 Å
O ×1 at 0.0866 0.7954 0.5290; neighbours 3 Ni at 1.91 Å, 2 Na at 2.28–2.49 Å
O ×1 at 0.7093 0.8985 0.8014; neighbours 3 Ni at 1.89–2.13 Å, 3 Na at 2.35–2.41 Å
O ×1 at 0.5478 0.5572 0.1368; neighbours 3 Ni at 1.89–2.13 Å, 3 Na at 2.32–2.33 Å
O ×1 at 0.2907 0.1027 0.1996; neighbours 3 Ni at 1.89–2.14 Å, 3 Na at 2.35–2.41 Å
O ×1 at 0.8803 0.2225 0.4678; neighbours 3 Ni at 1.87–2.11 Å, 2 Na at 2.25–2.36 Å
O ×1 at 0.6119 0.7763 0.5332; neighbours 3 Ni at 1.87–2.09 Å, 2 Na at 2.30 Å
O ×1 at 0.4481 0.4441 0.8592; neighbours 3 Ni at 1.90–2.12 Å, 3 Na at 2.30–2.32 Å
O ×1 at 0.0563 0.5525 0.1355; neighbours 3 Ni at 1.88–2.09 Å, 2 Na at 2.25–2.30 Å
O ×1 at 0.7904 0.1029 0.1963; neighbours 3 Ni at 1.89–2.13 Å, 3 Na at 2.30–2.41 Å
O ×1 at 0.9483 0.4452 0.8680; neighbours 3 Ni at 1.87–2.10 Å, 2 Na at 2.25–2.30 Å
Volume 230.2 Å³ per formula unit, formation energy -30.92 eV per formula unit

### Rb5Pt3C12O27
Space group P-1 (No. 2), 94 atoms in the conventional cell
Cell: a = 11.256 Å, b = 11.813 Å, c = 12.070 Å, α = 88.16 °, β = 64.13 °, γ = 83.40 °
Rb ×2 at 0.4689 0.0476 0.2171; neighbours 10 O at 2.80–3.75 Å
Rb ×2 at 0.0982 0.6245 0.8682; neighbours 10 O at 2.91–3.67 Å
Rb ×2 at 0.5765 0.6741 0.0308; neighbours 10 O at 2.87–3.65 Å
Rb ×2 at 0.4950 0.3192 0.5328; neighbours 8 O at 2.80–3.24 Å
Rb ×2 at 0.9277 0.0966 0.3902; neighbours 11 O at 2.95–3.55 Å
Pt ×1 at 0.0000 0.0000 0.0000; neighbours 4 O at 2.00 Å
Pt ×1 at 0.0000 0.5000 0.5000; neighbours 4 O at 2.00 Å
Pt ×2 at 0.0005 0.8364 0.1611; neighbours 4 O at 2.00 Å
Pt ×2 at 0.9915 0.6769 0.3352; neighbours 4 O at 1.99–2.01 Å
C ×2 at 0.2206 0.0798 0.0071; neighbours 2 O at 1.22–1.30 Å, 1 C at 1.53 Å
C ×2 at 0.0982 0.1471 0.1072; neighbours 2 O at 1.22–1.31 Å, 1 C at 1.53 Å
C ×2 at 0.8504 0.8403 0.5204; neighbours 2 O at 1.22–1.30 Å, 1 C at 1.53 Å
C ×2 at 0.7458 0.7741 0.5105; neighbours 2 O at 1.22–1.30 Å, 1 C at 1.53 Å
C ×2 at 0.2367 0.5759 0.1655; neighbours 2 O at 1.21–1.30 Å, 1 C at 1.54 Å
C ×2 at 0.1314 0.5278 0.1367; neighbours 2 O at 1.22–1.30 Å, 1 C at 1.54 Å
C ×2 at 0.7263 0.8798 0.2888; neighbours 2 O at 1.21–1.31 Å, 1 C at 1.55 Å
C ×2 at 0.7550 0.7745 0.2042; neighbours 2 O at 1.22–1.30 Å, 1 C at 1.55 Å
C ×2 at 0.2523 0.8678 0.1331; neighbours 2 O at 1.21–1.31 Å, 1 C at 1.54 Å
C ×2 at 0.2734 0.7916 0.0230; neighbours 2 O at 1.22–1.30 Å, 1 C at 1.54 Å
C ×2 at 0.2619 0.5177 0.4527; neighbours 2 O at 1.22–1.29 Å, 1 C at 1.55 Å
C ×2 at 0.1746 0.6078 0.5543; neighbours 2 O at 1.23–1.28 Å, 1 C at 1.55 Å
O ×2 at 0.1951 0.0058 0.9448; neighbours 1 C at 1.30 Å, 1 Pt at 2.01 Å, 1 Rb at 3.41 Å
O ×2 at 0.9836 0.1197 0.1205; neighbours 1 C at 1.31 Å, 1 Pt at 2.00 Å, 2 Rb at 3.04 Å
O ×2 at 0.3322 0.0966 0.9887; neighbours 1 C at 1.22 Å, 3 Rb at 2.94–3.70 Å
O ×2 at 0.1085 0.2205 0.1698; neighbours 1 C at 1.22 Å, 3 Rb at 2.98–3.65 Å
O ×2 at 0.9729 0.8028 0.4506; neighbours 1 C at 1.30 Å, 1 Pt at 2.00 Å, 2 Rb at 2.95–3.55 Å
O ×2 at 0.7917 0.7001 0.4196; neighbours 1 C at 1.30 Å, 1 Pt at 2.01 Å, 1 Rb at 3.06 Å
O ×2 at 0.8176 0.9246 0.5879; neighbours 1 C at 1.22 Å, 3 Rb at 2.97–3.04 Å
O ×2 at 0.6288 0.7945 0.5811; neighbours 1 C at 1.22 Å, 2 Rb at 2.80–2.85 Å
O ×2 at 0.1896 0.6544 0.2523; neighbours 1 C at 1.30 Å, 1 Pt at 1.99 Å
O ×2 at 0.0089 0.5577 0.2138; neighbours 1 C at 1.30 Å, 1 Pt at 2.00 Å, 1 Rb at 2.97 Å
O ×2 at 0.3539 0.5443 0.1066; neighbours 1 C at 1.21 Å, 2 Rb at 2.87–2.95 Å
O ×2 at 0.1632 0.4679 0.0452; neighbours 1 C at 1.22 Å, 3 Rb at 2.98–3.05 Å
O ×2 at 0.8313 0.9183 0.2876; neighbours 1 C at 1.31 Å, 1 Pt at 2.01 Å, 1 Rb at 3.00 Å
O ×2 at 0.8780 0.7528 0.1231; neighbours 1 C at 1.30 Å, 1 Pt at 2.00 Å, 1 Rb at 3.27 Å
O ×2 at 0.6127 0.9203 0.3510; neighbours 1 C at 1.21 Å, 2 Rb at 3.01–3.24 Å
O ×2 at 0.6660 0.7198 0.2133; neighbours 1 C at 1.22 Å, 2 Rb at 2.85–2.88 Å
O ×2 at 0.1300 0.9122 0.1987; neighbours 1 C at 1.31 Å, 1 Pt at 2.01 Å, 1 Rb at 3.14 Å
O ×2 at 0.1653 0.7567 0.0283; neighbours 1 C at 1.30 Å, 1 Pt at 2.00 Å, 1 Rb at 2.91 Å
O ×2 at 0.3467 0.8851 0.1513; neighbours 1 C at 1.21 Å, 2 Rb at 2.80–3.24 Å
O ×2 at 0.3835 0.7661 0.9404; neighbours 1 C at 1.22 Å, 2 Rb at 2.92–3.01 Å
O ×2 at 0.1974 0.4651 0.4082; neighbours 1 C at 1.29 Å, 1 Pt at 2.00 Å
O ×2 at 0.0489 0.6132 0.5879; neighbours 1 C at 1.28 Å, 1 Pt at 2.00 Å, 2 Rb at 3.49–3.67 Å
O ×2 at 0.3815 0.5010 0.4210; neighbours 1 C at 1.22 Å, 2 Rb at 2.86–2.96 Å
O ×2 at 0.2251 0.6696 0.5980; neighbours 1 C at 1.23 Å, 3 Rb at 2.86–3.05 Å
O ×2 at 0.2577 0.2972 0.2545; neighbours 2 Rb at 3.15–3.48 Å
O ×2 at 0.6103 0.4607 0.1804; neighbours 2 Rb at 3.12–3.14 Å
O ×2 at 0.3000 0.7909 0.3679; neighbours 3 Rb at 3.13–3.75 Å
Volume 717.1 Å³ per formula unit, formation energy -51.35 eV per formula unit